Crystal structures (calculated, ±0.05 eV/atom)

### CdTe
Space group Cmc2_1 (No. 36), 8 atoms in the conventional cell
Cell: a = 4.565 Å, b = 7.921 Å, c = 7.497 Å
Cd ×4; neighbours 4 Te at 2.80 Å
Te ×4; neighbours 4 Cd at 2.80 Å
Volume 67.8 Å³ per formula unit, formation energy -0.529 eV/atom

### NaCuO2
Space group R-3m (No. 166), 12 atoms in the conventional cell
Cell: a = 2.965 Å, c = 15.675 Å
Na ×3; neighbours 6 O at 2.32 Å
Cu ×3; neighbours 6 O at 2.01 Å
O ×6; neighbours 3 Cu at 2.01 Å, 3 Na at 2.32 Å
Volume 39.8 Å³ per formula unit, formation energy -1.039 eV/atom

### Ho2RuGa
Space group P4/mmm (No. 123), 4 atoms in the conventional cell
Cell: a = 3.427 Å, c = 6.939 Å
Ho ×2; neighbours 4 Ru at 2.92 Å, 4 Ga at 3.05 Å, 10 Ho at 3.24–4.72 Å
Ga ×1; neighbours 8 Ho at 3.05 Å
Ru ×1; neighbours 8 Ho at 2.92 Å, 4 Ru at 3.43 Å
Volume 81.5 Å³ per formula unit, formation energy -0.579 eV/atom

Crystal structures (±0.03 eV per atom)

### K2NdBr5
Space group Pnma (No. 62), 32 atoms in the conventional cell
Cell: a = 13.158 Å, b = 9.073 Å, c = 8.304 Å
K ×8 at 0.1720 0.0052 0.9431
Nd ×4 at 0.4939 0.7500 0.9212
Br ×4 at 0.3166 0.7500 0.1288
Br ×8 at 0.4224 0.0457 0.8295
Br ×4 at 0.4936 0.7500 0.5676
Br ×4 at 0.2087 0.7500 0.6636
Volume 247.9 Å³ per formula unit, formation energy −17.09 eV per formula unit

### MgMn2O4
Space group Cc (No. 9), 56 atoms in the conventional cell
Cell: a = 10.297 Å, b = 5.931 Å, c = 10.336 Å, β = 110.30 °
Mg ×4 at 0.7379 0.7437 0.4991
Mg ×4 at 0.8117 0.7499 0.1874
Mn ×4 at 0.8864 0.2443 0.3761
Mn ×4 at 0.5630 0.5004 0.1874
Mn ×4 at 0.0630 0.2571 0.9382
Mn ×4 at 0.5622 0.9988 0.1871
O ×4 at 0.6809 0.2174 0.3017
O ×4 at 0.4410 0.7808 0.0720
O ×4 at 0.4576 0.4673 0.3097
O ×4 at 0.9549 0.4787 0.8055
O ×4 at 0.4537 0.2483 0.0855
O ×4 at 0.6711 0.9821 0.0682
O ×4 at 0.6691 0.4718 0.5645
O ×4 at 0.6723 0.7505 0.2926
Volume 74.0 Å³ per formula unit, formation energy −16.47 eV per formula unit

### MnZrO5F6
Space group P-1 (No. 2), 26 atoms in the conventional cell
Cell: a = 6.941 Å, b = 7.147 Å, c = 8.467 Å, α = 75.30 °, β = 82.33 °, γ = 66.85 °
Zr ×2 at 0.2497 0.5191 0.4454
Mn ×2 at 0.1987 0.6954 0.8617
O ×2 at 0.7221 0.1605 0.0729
O ×2 at 0.0385 0.2607 0.0830
O ×2 at 0.3328 0.4583 0.9282
O ×2 at 0.7302 0.9473 0.6255
O ×2 at 0.3863 0.0471 0.2646
F ×2 at 0.3088 0.1850 0.5204
F ×2 at 0.8971 0.1922 0.6573
F ×2 at 0.5101 0.6271 0.3845
F ×2 at 0.0256 0.5086 0.6347
F ×2 at 0.6421 0.5769 0.7540
F ×2 at 0.2213 0.7480 0.6469
Volume 186.6 Å³ per formula unit, formation energy −24.83 eV per formula unit